Crystal structures (calculated, ±0.03 eV per atom)

### CePrO4
Space group R-3m (No. 166), 18 atoms in the conventional cell
Cell: a = 3.795 Å, c = 18.644 Å
Ce ×3; neighbours 8 O at 2.33 Å
Pr ×3; neighbours 8 O at 2.32 Å
O ×6; neighbours 1 Pr at 2.32 Å, 3 Ce at 2.33 Å
O ×6; neighbours 3 Pr at 2.32 Å, 1 Ce at 2.34 Å
Volume 77.5 Å³ per formula unit, formation energy -21.33 eV per formula unit
Same arrangement of atoms: BaCaI4, CeUO4, CeSnO4, ZrUO4

### CePr4O10
Space group I4/mmm (No. 139), 30 atoms in the conventional cell
Cell: a = 3.791 Å, c = 26.802 Å
Ce ×2; neighbours 8 O at 2.33 Å
Pr ×4; neighbours 8 O at 2.32 Å
Pr ×4; neighbours 8 O at 2.32 Å
O ×8; neighbours 4 Pr at 2.32 Å
O ×8; neighbours 2 Pr at 2.32 Å, 2 Ce at 2.33 Å
O ×4; neighbours 4 Pr at 2.32 Å
Volume 192.6 Å³ per formula unit, formation energy -50.98 eV per formula unit
Same arrangement of atoms: CeZr4O10, ThU4O10, CeTh4O10

### CePrO2
Space group R-3m (No. 166), 12 atoms in the conventional cell
Cell: a = 3.531 Å, c = 17.350 Å
Ce ×3; neighbours 6 O at 2.51 Å
Pr ×3; neighbours 6 O at 2.49 Å
O ×6; neighbours 3 Pr at 2.49 Å, 3 Ce at 2.51 Å
Volume 62.5 Å³ per formula unit, formation energy -12.40 eV per formula unit
Same arrangement of atoms: LiGdSe2, SmYS2, CrVN2, TlBiTe2

### Ce2PrO6
Space group Immm (No. 71), 18 atoms in the conventional cell
Cell: a = 3.801 Å, b = 5.378 Å, c = 11.414 Å
Ce ×4; neighbours 8 O at 2.33 Å
Pr ×2; neighbours 8 O at 2.32 Å
O ×8; neighbours 1 Pr at 2.32 Å, 3 Ce at 2.33 Å
O ×4; neighbours 2 Pr at 2.32 Å, 2 Ce at 2.33 Å
Volume 116.7 Å³ per formula unit, formation energy -32.77 eV per formula unit

* * *

Crystal structure (±0.03 eV/atom)

CePr3O8
Space group R-3m (No. 166), 36 atoms in the conventional cell
Cell: a = 3.792 Å, c = 37.167 Å
Ce ×3 at 0.3333 0.6667 0.6667; neighbours 8 O at 2.33 Å
Pr ×6 at 0.3333 0.6667 0.9163; neighbours 8 O at 2.31 Å
Pr ×3 at 0.6667 0.3333 0.8333; neighbours 8 O at 2.31 Å
O ×6 at 0.0000 0.0000 0.8125; neighbours 4 Pr at 2.31 Å
O ×6 at 0.3333 0.6667 0.7296; neighbours 3 Pr at 2.32 Å, 1 Ce at 2.34 Å
O ×6 at 0.3333 0.6667 0.9788; neighbours 1 Pr at 2.32 Å, 3 Ce at 2.33 Å
O ×6 at 0.6667 0.3333 0.8956; neighbours 4 Pr at 2.31 Å
Volume 154.3 Å³ per formula unit, formation energy -3.425 eV/atom
Same arrangement of atoms: CeTh3O8